## Crystal structures of MgNdSe3 (computed, ±7 meV/atom)

1) P-1, 127.3 Å³ per formula unit, energy above the lowest 0 meV/atom
   Nd: 7 Se at 2.91–3.16 Å
   Mg: 5 Se at 2.56–2.89 Å
   Se: 1 Mg at 2.56 Å, 3 Nd at 2.91–2.93 Å
   Se: 3 Mg at 2.61–2.89 Å, 2 Nd at 2.96–3.03 Å
   Se: 1 Se at 2.37 Å, 1 Mg at 2.62 Å, 2 Nd at 3.04–3.16 Å

2) P-1, 124.6 Å³ per formula unit, energy above the lowest 171 meV/atom
   Nd: 7 Se at 2.92–3.27 Å
   Mg: 6 Se at 2.68–2.73 Å
   Se: 2 Mg at 2.68 Å, 2 Nd at 2.98 Å
   Se: 2 Mg at 2.68 Å, 2 Nd at 2.96–3.00 Å
   Se: 2 Mg at 2.72–2.73 Å, 3 Nd at 2.92–3.27 Å


## Crystal structures of Nd10Se19

A) P1, 707.2 Å³ per formula unit, energy above the lowest 20 meV/atom
   Nd: 8 to 9 Se at 2.86–3.26 Å
   Se: 0 to 2 Se at 2.45–2.88 Å, 4 to 5 Nd at 2.86–3.26 Å

B) P4_2/n, 705.5 Å³ per formula unit, energy above the lowest 0 meV/atom
   Nd: 8 to 9 Se at 2.95–3.20 Å
   Se: 4 to 5 Nd at 2.95–3.20 Å, 0 to 1 Se at 2.48 Å


## Mixtures of solids and their lowest-energy products at 0 K

Nd2Se3 + Pb: no products of lower energy found
LaI3 + Th: no products of lower energy found
10 V2O5 + 30 Bi2O3 = Bi24V2O41 + 9 Bi4V2O11   -16.95 ± 0.7 eV


Nd2Se3 + Pd: no products of lower energy found
2 IrI3 + 3 Cd -> 2 Ir + 3 CdI2   −114 ± 5 kcal/mol
Nd2O3 + Cu: no products of lower energy found
YCl3 + CoCl2: no products of lower energy found
Tm2S3 + Np -> NpS + 2 TmS   −22 ± 12 kcal/mol
AgF + CaF2: no products of lower energy found
BaCl2 + 2 Rb -> Ba + 2 RbCl   −2 ± 2 kcal/mol
GeSe2 + 4 Rb -> Ge + 2 Rb2Se   −150 ± 6 kcal/mol


## Numbers of Se neighbours of Nd, 135 sites with Se alone

| neighbours | share |
| --- | --- |
| 8 | 68% |
| 9 | 16% |
| 6 | 13% |
| 7 | 3% |


## Relaxed crystal structures (±5 kJ/mol per atom)

Nd4Se3O4
Space group Amm2 (No. 38), 22 atoms in the conventional cell
Cell: a = 8.405 Å, b = 3.956 Å, c = 12.730 Å
Nd ×4 at 0.2362 0.5000 0.1848; neighbours 4 O at 2.33–2.38 Å, 4 Se at 3.11–3.23 Å
Nd ×2 at 0.0000 0.5000 0.4990; neighbours 4 O at 2.28–2.34 Å, 7 Se at 3.11–4.01 Å
Nd ×2 at 0.5000 0.0000 0.0178; neighbours 4 O at 2.33–2.35 Å, 4 Se at 3.10 Å
Se ×4 at 0.3537 0.0000 0.3565; neighbours 1 Se at 2.46 Å, 6 Nd at 3.10–4.01 Å
Se ×2 at 0.0000 0.0000 0.3106; neighbours 7 Nd at 3.11–3.97 Å
O ×4 at 0.7559 0.0000 0.0875; neighbours 4 Nd at 2.33 Å
O ×2 at 0.0000 0.5000 0.0874; neighbours 4 Nd at 2.28–2.34 Å
O ×2 at 0.5000 0.5000 0.1174; neighbours 4 Nd at 2.35–2.38 Å
Volume 211.7 Å³ per formula unit, formation energy −3292 kJ/mol

CrP2O7
Space group P-1 (No. 2), 20 atoms in the conventional cell
Cell: a = 5.222 Å, b = 6.168 Å, c = 6.969 Å, α = 84.13 °, β = 88.70 °, γ = 73.22 °
Cr ×2 at 0.3441 0.1648 0.1637; neighbours 6 O at 1.75–2.14 Å
P ×2 at 0.2055 0.7000 0.1311; neighbours 4 O at 1.49–1.56 Å
P ×2 at 0.1995 0.1963 0.5877; neighbours 4 O at 1.45–1.61 Å
O ×2 at 0.9769 0.7395 0.9953; neighbours 1 P at 1.49 Å, 1 Cr at 1.94 Å
O ×2 at 0.3894 0.8560 0.0763; neighbours 1 P at 1.56 Å, 2 Cr at 2.01–2.14 Å
O ×2 at 0.3779 0.4524 0.1580; neighbours 1 P at 1.53 Å, 1 Cr at 1.83 Å
O ×2 at 0.7031 0.6088 0.3939; neighbours 1 P at 1.45 Å
O ×2 at 0.1403 0.1716 0.3665; neighbours 1 P at 1.61 Å, 1 Cr at 1.75 Å
O ×2 at 0.9002 0.2328 0.6653; neighbours 2 P at 1.56–1.60 Å
O ×2 at 0.6509 0.0413 0.3233; neighbours 1 P at 1.52 Å, 1 Cr at 1.89 Å
Volume 106.9 Å³ per formula unit, formation energy −2101 kJ/mol

Rb5Nd2N11O34
Space group C2/c (No. 15), 208 atoms in the conventional cell
Cell: a = 15.506 Å, b = 14.576 Å, c = 14.166 Å, β = 108.27 °
Rb ×4 at 0.5000 0.8712 0.7500; neighbours 11 O at 2.90–3.59 Å
Rb ×8 at 0.8124 0.0759 0.7342; neighbours 12 O at 2.84–3.43 Å
Rb ×8 at 0.6730 0.1162 0.9702; neighbours 10 O at 2.85–3.48 Å
Nd ×8 at 0.4084 0.2989 0.8817; neighbours 12 O at 2.51–2.69 Å
N ×8 at 0.2736 0.8420 0.7698; neighbours 3 O at 1.23–1.27 Å
N ×8 at 0.4052 0.6707 0.9738; neighbours 3 O at 1.23–1.27 Å
N ×4 at 0.5000 0.4014 0.7500; neighbours 3 O at 1.24–1.26 Å
N ×8 at 0.3869 0.8586 0.5088; neighbours 3 O at 1.23–1.26 Å
N ×8 at 0.1611 0.0650 0.0054; neighbours 3 O at 1.23–1.27 Å
N ×8 at 0.5914 0.1179 0.7214; neighbours 3 O at 1.23–1.27 Å
O ×8 at 0.1996 0.8674 0.7816; neighbours 1 N at 1.27 Å, 1 Nd at 2.59 Å, 2 Rb at 3.05–3.46 Å
O ×8 at 0.2689 0.7955 0.6935; neighbours 1 N at 1.26 Å, 1 Nd at 2.62 Å, 2 Rb at 3.28–3.59 Å
O ×8 at 0.3469 0.8626 0.8306; neighbours 1 N at 1.23 Å, 2 Rb at 2.94 Å
O ×8 at 0.5784 0.2870 0.9443; neighbours 1 N at 1.27 Å, 1 Nd at 2.51 Å, 1 Rb at 2.85 Å
O ×8 at 0.4694 0.6276 0.9590; neighbours 1 N at 1.25 Å, 1 Nd at 2.67 Å, 1 Rb at 3.43 Å
O ×8 at 0.3290 0.6743 0.9123; neighbours 1 N at 1.23 Å, 3 Rb at 2.84–3.48 Å
O ×8 at 0.4706 0.4426 0.8104; neighbours 1 N at 1.24 Å, 1 Nd at 2.64 Å, 1 Rb at 3.05 Å
O ×4 at 0.5000 0.3149 0.7500; neighbours 1 N at 1.26 Å, 2 Nd at 2.69 Å
O ×8 at 0.3299 0.1599 0.9257; neighbours 1 N at 1.26 Å, 1 Nd at 2.54 Å, 1 Rb at 2.89 Å
O ×8 at 0.5456 0.8059 0.9608; neighbours 1 N at 1.26 Å, 1 Nd at 2.61 Å, 1 Rb at 3.00 Å
O ×8 at 0.3771 0.9249 0.5579; neighbours 1 N at 1.23 Å, 2 Rb at 2.89 Å
O ×8 at 0.8486 0.1471 0.5229; neighbours 1 N at 1.26 Å, 1 Nd at 2.58 Å, 1 Rb at 3.38 Å
O ×8 at 0.8447 0.9519 0.9091; neighbours 1 N at 1.27 Å, 1 Nd at 2.52 Å, 1 Rb at 2.98 Å
O ×8 at 0.1743 0.0034 0.9526; neighbours 1 N at 1.23 Å, 2 Rb at 2.87–2.92 Å
O ×8 at 0.4758 0.1390 0.8519; neighbours 1 N at 1.26 Å, 1 Nd at 2.64 Å, 1 Rb at 3.01 Å
O ×8 at 0.3524 0.1813 0.7410; neighbours 1 N at 1.27 Å, 1 Nd at 2.56 Å, 2 Rb at 3.04–3.09 Å
O ×8 at 0.6041 0.0399 0.7552; neighbours 1 N at 1.23 Å, 3 Rb at 2.93–3.38 Å
O ×4 at 0.5000 0.6403 0.7500; neighbours 3 Rb at 3.00–3.36 Å
Volume 760.0 Å³ per formula unit, formation energy −4952 kJ/mol

Ce4Co25Al
Space group Cmmm (No. 65), 60 atoms in the conventional cell
Cell: a = 4.807 Å, b = 42.246 Å, c = 4.032 Å
Ce ×4 at 0.0000 0.0973 0.0000; neighbours 18 Co at 2.85–3.19 Å, 6 Ce at 4.03–4.94 Å
Ce ×4 at 0.5000 0.1996 0.0000; neighbours 18 Co at 2.77–3.19 Å, 8 Ce at 4.03–4.94 Å
Al ×2 at 0.0000 0.5000 0.0000; neighbours 18 Co at 2.46–3.14 Å
Co ×4 at 0.5000 0.0583 0.0000; neighbours 9 Co at 2.38–3.20 Å, 1 Al at 2.46 Å, 2 Ce at 2.91 Å
Co ×4 at 0.0000 0.1649 0.0000; neighbours 9 Co at 2.45–2.88 Å, 3 Ce at 2.81–2.86 Å
Co ×4 at 0.5000 0.2669 0.0000; neighbours 9 Co at 2.45–2.88 Å, 3 Ce at 2.79–2.84 Å
Co ×4 at 0.0000 0.3660 0.0000; neighbours 9 Co at 2.43–3.20 Å, 3 Ce at 2.77–2.86 Å
Co ×4 at 0.5000 0.4702 0.0000; neighbours 9 Co at 2.38–2.69 Å, 2 Al at 2.71 Å, 1 Ce at 2.85 Å
Co ×4 at 0.5000 0.0979 0.5000; neighbours 8 Co at 2.44–2.62 Å, 4 Ce at 3.14 Å
Co ×4 at 0.0000 0.1992 0.5000; neighbours 8 Co at 2.46–2.48 Å, 4 Ce at 3.14 Å
Co ×2 at 0.5000 0.5000 0.5000; neighbours 8 Co at 2.35–2.38 Å, 4 Al at 3.14 Å
Co ×8 at 0.2550 0.0474 0.5000; neighbours 8 Co at 2.35–2.47 Å, 2 Al at 3.08 Å, 2 Ce at 3.16 Å
Co ×8 at 0.7508 0.1484 0.5000; neighbours 8 Co at 2.40–2.46 Å, 4 Ce at 3.19 Å
Co ×4 at 0.2500 0.2500 0.5000; neighbours 8 Co at 2.40–2.46 Å, 4 Ce at 3.17 Å
Volume 409.3 Å³ per formula unit, formation energy −161 kJ/mol


## Relaxed crystal structures (±0.05 eV per atom)

Nd5Si4
Space group Pnma (No. 62), 36 atoms in the conventional cell
Cell: a = 7.629 Å, b = 15.027 Å, c = 7.873 Å
Nd ×4 at 0.6405 0.7500 0.5096; neighbours 6 Si at 3.02–3.37 Å, 8 Nd at 3.49–3.64 Å
Nd ×8 at 0.3134 0.6219 0.3194; neighbours 6 Si at 2.93–3.10 Å, 10 Nd at 3.49–4.15 Å
Nd ×8 at 0.9667 0.9012 0.6845; neighbours 7 Si at 3.12–3.87 Å, 11 Nd at 3.57–4.54 Å
Si ×4 at 0.9798 0.2500 0.5972; neighbours 1 Si at 2.48 Å, 8 Nd at 3.02–3.37 Å
Si ×4 at 0.7475 0.2500 0.3774; neighbours 1 Si at 2.48 Å, 8 Nd at 3.02–3.19 Å
Si ×8 at 0.3611 0.4600 0.5265; neighbours 1 Si at 2.47 Å, 8 Nd at 2.93–3.87 Å
Volume 225.6 Å³ per formula unit, formation energy −7.07 eV per formula unit

Nd2Si3
Space group P-6m2 (No. 187), 5 atoms in the conventional cell
Cell: a = 4.012 Å, c = 8.157 Å
Nd ×2 at 0.6667 0.3333 0.2440; neighbours 9 Si at 3.05–3.12 Å, 8 Nd at 3.98–4.18 Å
Si ×1 at 0.0000 0.0000 0.5000; neighbours 3 Si at 2.32 Å, 6 Nd at 3.12 Å
Si ×1 at 0.3333 0.6667 0.0000; neighbours 6 Nd at 3.05 Å
Si ×1 at 0.3333 0.6667 0.5000; neighbours 3 Si at 2.32 Å, 6 Nd at 3.12 Å
Volume 113.7 Å³ per formula unit, formation energy −2.57 eV per formula unit

Nd4Si7
Space group Pmm2 (No. 25), 11 atoms in the conventional cell
Cell: a = 4.053 Å, b = 4.164 Å, c = 13.726 Å
Nd ×1 at 0.0000 0.5000 0.6257; neighbours 8 Si at 3.01–3.06 Å, 8 Nd at 3.96–4.16 Å
Nd ×1 at 0.5000 0.0000 0.1259; neighbours 12 Si at 3.05–3.14 Å, 8 Nd at 3.98–4.16 Å
Nd ×1 at 0.5000 0.5000 0.8736; neighbours 12 Si at 3.06–3.22 Å, 8 Nd at 3.96–4.16 Å
Nd ×1 at 0.0000 0.0000 0.3757; neighbours 10 Si at 3.08–3.15 Å, 8 Nd at 3.98–4.16 Å
Si ×1 at 0.5000 0.0000 0.6947; neighbours 2 Si at 2.40 Å, 6 Nd at 3.06–3.22 Å
Si ×1 at 0.0000 0.5000 0.2105; neighbours 3 Si at 2.33–2.35 Å, 6 Nd at 3.08–3.13 Å
Si ×1 at 0.0000 0.0000 0.7890; neighbours 3 Si at 2.34–2.40 Å, 6 Nd at 3.06–3.13 Å
Si ×1 at 0.5000 0.5000 0.2969; neighbours 3 Si at 2.29–2.35 Å, 6 Nd at 3.10–3.14 Å
Si ×1 at 0.0000 0.5000 0.0410; neighbours 3 Si at 2.33–2.36 Å, 6 Nd at 3.06–3.13 Å
Si ×1 at 0.0000 0.0000 0.9598; neighbours 3 Si at 2.34–2.36 Å, 6 Nd at 3.05–3.14 Å
Si ×1 at 0.5000 0.5000 0.4640; neighbours 1 Si at 2.29 Å, 6 Nd at 3.01–3.15 Å
Volume 231.7 Å³ per formula unit, formation energy −7.56 eV per formula unit


## Isostructural NdQ2Si2, Q = Fe, Ru and Os, I4/mmm (No. 139) (±5 kJ/mol per atom)

compound,a (Å),c (Å),volume per formula unit (Å³),Q–Si distance (Å),energy of formation (kJ/mol)
NdFe2Si2,4.001,9.768,78.2,2.30,−292
NdRu2Si2,4.189,9.629,84.5,2.37,−428
NdOs2Si2,4.169,9.787,85.0,2.39,−334


## Crystal structures of Nd5Si3 (±1.2 kcal/mol)

A) P6_3/mcm, 213.5 Å³ per formula unit, energy above the lowest 5.2 kcal/mol
   Nd: 6 Si at 3.14 Å, 11 Nd at 3.26–5.02 Å
   Nd: 5 Si at 2.99–3.49 Å, 10 Nd at 3.69–3.92 Å
   Si: 9 Nd at 2.99–3.49 Å

B) I4/mcm, 203.9 Å³ per formula unit, energy above the lowest 0.0 kcal/mol
   Nd: 5 Si at 3.04–3.17 Å, 11 Nd at 3.25–4.03 Å
   Nd: 6 Si at 3.10–3.42 Å, 8 Nd at 3.49 Å
   Si: 1 Si at 2.53 Å, 8 Nd at 3.04–3.10 Å
   Si: 10 Nd at 3.17–3.42 Å


## Crystal structures of Nd4Si7 (±7 kJ/mol)

A) Pmm2, 231.7 Å³ per formula unit, energy above the lowest 0.0 kJ/mol; a = 4.053 Å, b = 4.164 Å, c = 13.726 Å
   Nd: 8 to 12 Si at 3.01–3.22 Å, 8 Nd at 3.96–4.16 Å
   Si: 1 to 3 Si at 2.29–2.40 Å, 6 Nd at 3.01–3.22 Å

B) Cm, 230.5 Å³ per formula unit, energy above the lowest 3.4 kJ/mol; a = 10.800 Å, b = 4.017 Å, c = 10.816 Å, β = 100.7 °
   Nd: 9 to 12 Si at 3.01–3.27 Å, 8 Nd at 3.95–4.27 Å
   Si: 1 to 3 Si at 2.32–2.41 Å, 6 Nd at 3.01–3.27 Å